## Crystal structures (computed, ±0.05 eV per atom)

### Mg14ZrFe
Space group P-6m2 (No. 187), 16 atoms in the conventional cell
Cell: a = 6.325 Å, c = 9.982 Å
Mg ×3 at 0.6765 0.8382 0.0000; neighbours 10 Mg at 3.05–3.26 Å, 2 Zr at 3.16 Å
Mg ×3 at 0.6627 0.8313 0.5000; neighbours 10 Mg at 3.06–3.20 Å, 2 Fe at 3.16 Å
Mg ×6 at 0.8268 0.1732 0.2570; neighbours 1 Fe at 2.99 Å, 10 Mg at 3.04–3.29 Å, 1 Zr at 3.11 Å
Mg ×2 at 0.3333 0.6667 0.2408; neighbours 12 Mg at 3.05–3.17 Å
Zr ×1 at 0.6667 0.3333 0.0000; neighbours 12 Mg at 3.11–3.16 Å
Fe ×1 at 0.6667 0.3333 0.5000; neighbours 12 Mg at 2.99–3.16 Å
Volume 345.8 Å³ per formula unit, formation energy 1.53 eV per formula unit
Same arrangement of atoms: Mg14TiMn, Mg14CoSb, Mg14HfMo, LiMg14Co

---

### MnFe4
Space group Fmmm (No. 69), 20 atoms in the conventional cell
Cell: a = 2.851 Å, b = 4.020 Å, c = 20.214 Å
Mn ×4 at 0.5000 0.0000 0.5000; neighbours 6 Mn at 2.46–2.85 Å, 8 Fe at 2.49–2.87 Å
Fe ×8 at 0.5000 0.0000 0.8989; neighbours 10 Fe at 2.46–2.85 Å, 4 Mn at 2.49–2.87 Å
Fe ×8 at 0.0000 0.0000 0.7998; neighbours 14 Fe at 2.46–2.85 Å
Volume 57.9 Å³ per formula unit, formation energy 0.16 eV per formula unit

---

### Mn3Fe
Space group P4/mmm (No. 123), 4 atoms in the conventional cell
Cell: a = 2.903 Å, c = 5.717 Å
Mn ×1 at 0.5000 0.5000 0.5000; neighbours 12 Mn at 2.52–2.90 Å, 2 Fe at 2.86 Å
Mn ×2 at 0.0000 0.0000 0.2455; neighbours 4 Fe at 2.49 Å, 10 Mn at 2.52–2.91 Å
Fe ×1 at 0.5000 0.5000 0.0000; neighbours 10 Mn at 2.49–2.86 Å, 4 Fe at 2.90 Å
Volume 48.2 Å³ per formula unit, formation energy 0.21 eV per formula unit
Same arrangement of atoms: Co3Sn

---

### MnFe3
Space group P-6m2 (No. 187), 4 atoms in the conventional cell
Cell: a = 2.490 Å, c = 7.930 Å
Mn ×1 at 0.3333 0.6667 0.0000; neighbours 12 Fe at 2.45–3.49 Å, 6 Mn at 2.49 Å
Fe ×1 at 0.3333 0.6667 0.5000; neighbours 18 Fe at 2.45–3.49 Å
Fe ×2 at 0.0000 0.0000 0.2502; neighbours 12 Fe at 2.45–3.49 Å, 6 Mn at 2.45–3.49 Å
Volume 42.6 Å³ per formula unit, formation energy 0.37 eV per formula unit

---

### Mn2FeN2
Space group P-3m1 (No. 164), 5 atoms in the conventional cell
Cell: a = 2.886 Å, c = 6.899 Å
Mn ×2 at 0.6667 0.3333 0.1623; neighbours 3 N at 1.96 Å, 3 Mn at 2.79 Å
Fe ×1 at 0.0000 0.0000 0.5000; neighbours 6 N at 2.11 Å
N ×2 at 0.6667 0.3333 0.6885; neighbours 3 Mn at 1.96 Å, 3 Fe at 2.11 Å
Volume 49.8 Å³ per formula unit, formation energy -0.38 eV per formula unit

---

### Mn2FeN2
Space group Cmmm (No. 65), 10 atoms in the conventional cell
Cell: a = 5.651 Å, b = 7.689 Å, c = 2.774 Å
Mn ×4 at 0.2500 0.2500 0.5000; neighbours 4 N at 1.98 Å, 2 Mn at 2.77 Å
Fe ×2 at 0.5000 0.0000 0.0000; neighbours 2 N at 1.88 Å
N ×4 at 0.5000 0.7558 0.0000; neighbours 1 Fe at 1.88 Å, 4 Mn at 1.98 Å
Volume 60.3 Å³ per formula unit, formation energy -0.35 eV per formula unit